## Crystal structures (calculated, ±0.05 eV/atom)

Pr2SmS4
Space group I-42d (No. 122), 28 atoms in the conventional cell
Cell: a = 8.534 Å, c = 8.503 Å
Pr ×8 at 0.8722 0.2500 0.1250; neighbours 8 S at 2.85–3.04 Å
Sm ×4 at 0.5000 0.0000 0.2500; neighbours 8 S at 2.89–3.04 Å
S ×16 at 0.0752 0.6743 0.4472; neighbours 4 Pr at 2.85–3.04 Å, 2 Sm at 2.89–3.04 Å
Volume 154.8 Å³ per formula unit, formation energy -2.447 eV/atom
Same arrangement of atoms: PbNd2Se4, Tb2SmS4, SrCe2Se4, La2CeS4

LiMn3H6Se8O24
Space group R-3 (No. 148), 126 atoms in the conventional cell
Cell: a = 11.045 Å, c = 14.790 Å
Li ×3 at 0.0000 0.0000 0.0000; neighbours 6 O at 2.12 Å
Mn ×9 at 0.5000 0.5000 0.0000; neighbours 6 O at 1.90–2.25 Å
H ×18 at 0.9140 0.7442 0.0915; neighbours 1 O at 1.00 Å
Se ×6 at 0.3333 0.6667 0.3361; neighbours 3 O at 1.70 Å
Se ×18 at 0.7160 0.7532 0.1181; neighbours 3 O at 1.66–1.77 Å
O ×18 at 0.2327 0.7191 0.2807; neighbours 1 Se at 1.70 Å, 1 Mn at 1.91 Å
O ×18 at 0.7234 0.7238 0.2276; neighbours 1 Se at 1.66 Å, 1 Mn at 2.25 Å
O ×18 at 0.6573 0.5893 0.0781; neighbours 1 Se at 1.69 Å, 1 Mn at 1.90 Å
O ×18 at 0.8908 0.8199 0.0827; neighbours 1 H at 1.00 Å, 1 Se at 1.77 Å, 1 Li at 2.12 Å
Volume 520.9 Å³ per formula unit, formation energy -1.219 eV/atom